## Crystal structures (computed, from a machine-learned potential, ±0.03 eV per atom)

Y3Fe5O12
Space group Ia-3d (No. 230), 160 atoms in the conventional cell
Cell: a = 12.326 Å
Y ×24 at 0.0000 0.2500 0.1250
Fe ×24 at 0.3750 0.5000 0.7500
Fe ×16 at 0.0000 0.0000 0.5000
O ×96 at 0.1507 0.4731 0.9428
Volume 234.1 Å³ per formula unit, formation energy -52.13 eV per formula unit
Same arrangement of atoms: Tb3Ga5O12, Lu3Fe5O12, Dy3Fe5O12, Eu3Al5O12

YFe2O4
Space group P2/m (No. 10), 14 atoms in the conventional cell
Cell: a = 6.038 Å, b = 3.472 Å, c = 8.531 Å, β = 103.87 °
Y ×1 at 0.5000 0.5000 0.0000
Y ×1 at 0.0000 0.0000 0.0000
Fe ×2 at 0.7115 0.5000 0.6369
Fe ×2 at 0.2118 0.0000 0.6411
O ×2 at 0.6174 0.5000 0.3860
O ×2 at 0.1395 0.0000 0.3842
O ×2 at 0.7910 0.5000 0.8711
O ×2 at 0.2898 0.0000 0.8771
Volume 86.8 Å³ per formula unit, formation energy -17.06 eV per formula unit

Y2Fe2O7
Space group R-3m (No. 166), 66 atoms in the conventional cell
Cell: a = 7.066 Å, c = 17.006 Å
Y ×9 at 0.8333 0.1667 0.6667
Y ×3 at 0.6667 0.3333 0.8333
Fe ×9 at 0.1667 0.8333 0.8333
Fe ×3 at 0.3333 0.6667 0.6667
O ×6 at 0.6667 0.3333 0.9590
O ×18 at 0.2817 0.1408 0.0586
O ×18 at 0.2733 0.1366 0.8099
Volume 122.6 Å³ per formula unit, formation energy -28.40 eV per formula unit

YFeO3
Space group Pnma (No. 62), 20 atoms in the conventional cell
Cell: a = 5.584 Å, b = 7.564 Å, c = 5.255 Å
Y ×4 at 0.9291 0.2500 0.5187
Fe ×4 at 0.5000 0.0000 0.5000
O ×8 at 0.3050 0.9429 0.1915
O ×4 at 0.4602 0.7500 0.6116
Volume 55.5 Å³ per formula unit, formation energy -14.51 eV per formula unit

YFeO3
Space group Amm2 (No. 38), 10 atoms in the conventional cell
Cell: a = 3.523 Å, b = 3.995 Å, c = 10.213 Å
Y ×2 at 0.5000 0.0000 0.3429
Fe ×2 at 0.0000 0.5000 0.5278
O ×2 at 0.0000 0.0000 0.4860
O ×2 at 0.5000 0.5000 0.4350
O ×2 at 0.0000 0.5000 0.7072
Volume 71.9 Å³ per formula unit, formation energy -13.81 eV per formula unit

YbFe2O4
Space group R-3m (No. 166), 21 atoms in the conventional cell
Cell: a = 3.430 Å, c = 24.982 Å
Yb ×3 at 0.6667 0.3333 0.3333
Fe ×6 at 0.6667 0.3333 0.5469
O ×6 at 0.6667 0.3333 0.4616
O ×6 at 0.6667 0.3333 0.6252
Volume 84.8 Å³ per formula unit, formation energy -16.32 eV per formula unit
Same arrangement of atoms: LuFe2O4, InFe2O4